## Crystal structures (calculated, from a machine-learned potential, ±1.2 kcal/mol per atom)

### MgLuAu2
Space group Fm-3m (No. 225), 16 atoms in the conventional cell
Cell: a = 6.749 Å
Lu ×4 at 0.0000 0.0000 0.0000; neighbours 8 Au at 2.92 Å, 6 Mg at 3.37 Å
Mg ×4 at 0.0000 0.5000 0.0000; neighbours 8 Au at 2.92 Å, 6 Lu at 3.37 Å
Au ×8 at 0.7500 0.7500 0.2500; neighbours 4 Lu at 2.92 Å, 4 Mg at 2.92 Å, 6 Au at 3.37 Å
Volume 76.8 Å³ per formula unit, formation energy -67 kcal/mol
Same arrangement of atoms: Yb2RhAg, Zr2TcPd, LiSc2Co, TaRu2Sn

---

### CuBiSeO
Space group P4/nmm (No. 129), 8 atoms in the conventional cell, origin choice 2
Cell: a = 3.902 Å, c = 8.871 Å
Cu ×2 at 0.7500 0.2500 0.5000; neighbours 4 Se at 2.50 Å
Bi ×2 at 0.7500 0.7500 0.8598; neighbours 4 O at 2.31 Å, 4 Se at 3.20 Å
Se ×2 at 0.2500 0.2500 0.6761; neighbours 4 Cu at 2.50 Å, 4 Bi at 3.20 Å
O ×2 at 0.2500 0.7500 0.0000; neighbours 4 Bi at 2.31 Å
Volume 67.5 Å³ per formula unit, formation energy -66 kcal/mol
Same arrangement of atoms: CuNdSO, LiLaSO, AgLaSO, AgBaSeF

---

### Cu6SnO8
Space group Fm-3m (No. 225), 60 atoms in the conventional cell
Cell: a = 9.130 Å
Cu ×24 at 0.7500 0.0000 0.7500; neighbours 4 O at 1.91 Å
Sn ×4 at 0.0000 0.0000 0.0000; neighbours 8 O at 2.20 Å
O ×32 at 0.8611 0.8611 0.8611; neighbours 3 Cu at 1.91 Å, 1 Sn at 2.20 Å
Volume 190.3 Å³ per formula unit, formation energy -342 kcal/mol
Same arrangement of atoms: Cu6PbO8, Cu6NbO8, Cu6TaO8, Cu6InO8

---

### Hf2ReRu
Space group Fm-3m (No. 225), 16 atoms in the conventional cell
Cell: a = 6.468 Å
Hf ×8 at 0.7500 0.2500 0.2500; neighbours 4 Ru at 2.80 Å, 4 Re at 2.80 Å, 6 Hf at 3.23 Å
Re ×4 at 0.5000 0.5000 0.0000; neighbours 8 Hf at 2.80 Å, 6 Ru at 3.23 Å
Ru ×4 at 0.0000 0.5000 0.0000; neighbours 8 Hf at 2.80 Å, 6 Re at 3.23 Å
Volume 67.6 Å³ per formula unit, formation energy -51 kcal/mol
Same arrangement of atoms: Mn2RhPt, Sc2IrPd, CrCu2Al, Sc2RuCo

---

### Li6MnFe2O6
Space group C2/m (No. 12), 30 atoms in the conventional cell
Cell: a = 11.475 Å, b = 3.219 Å, c = 7.534 Å, β = 107.79 °
Li ×4 at 0.8205 0.5000 0.5098; neighbours 4 O at 1.93–1.98 Å
Li ×4 at 0.8461 0.5000 0.8250; neighbours 4 O at 1.89–2.03 Å
Li ×4 at 0.9902 0.0000 0.8464; neighbours 4 O at 1.90–2.02 Å
Mn ×2 at 0.0000 0.0000 0.5000; neighbours 6 O at 2.14–2.27 Å
Fe ×4 at 0.1691 0.5000 0.8327; neighbours 6 O at 2.06–2.28 Å
O ×4 at 0.3072 0.5000 0.3638; neighbours 4 Li at 1.89–1.98 Å, 1 Mn at 2.14 Å, 2 Fe at 2.26 Å
O ×4 at 0.9808 0.5000 0.7018; neighbours 4 Li at 1.93–2.03 Å, 1 Fe at 2.08 Å, 2 Mn at 2.27 Å
O ×4 at 0.1452 0.0000 0.0335; neighbours 4 Li at 1.90–2.02 Å, 3 Fe at 2.06–2.28 Å
Volume 132.5 Å³ per formula unit, formation energy -651 kcal/mol

---

### Li4V5O9F
Space group Cm (No. 8), 38 atoms in the conventional cell
Cell: a = 9.808 Å, b = 2.920 Å, c = 12.732 Å, β = 101.11 °
Li ×2 at 0.2042 0.0000 0.3974; neighbours 6 O at 2.10–2.19 Å
Li ×2 at 0.3887 0.0000 0.7994; neighbours 1 F at 1.98 Å, 5 O at 2.11–2.14 Å
Li ×2 at 0.2973 0.5000 0.5962; neighbours 6 O at 2.08–2.27 Å
Li ×2 at 0.1114 0.5000 0.1904; neighbours 6 O at 2.05–2.30 Å
V ×2 at 0.0934 0.0000 0.6995; neighbours 6 O at 2.00–2.02 Å
V ×2 at 0.3214 0.0000 0.1050; neighbours 5 O at 1.97–2.01 Å, 1 F at 2.13 Å
V ×2 at 0.1717 0.5000 0.8996; neighbours 4 O at 1.92–2.01 Å, 2 F at 2.10 Å
V ×2 at 0.0024 0.5000 0.5014; neighbours 6 O at 2.00–2.03 Å
V ×2 at 0.4105 0.5000 0.3033; neighbours 6 O at 1.99–2.02 Å
O ×2 at 0.1421 0.0000 0.5537; neighbours 3 V at 2.00–2.03 Å, 3 Li at 2.10–2.19 Å
O ×2 at 0.0441 0.0000 0.8466; neighbours 3 V at 1.96–2.02 Å, 2 Li at 2.11 Å
O ×2 at 0.4544 0.0000 0.6489; neighbours 3 V at 2.02 Å, 3 Li at 2.13 Å
O ×2 at 0.2725 0.0000 0.2513; neighbours 3 V at 2.01 Å, 3 Li at 2.10–2.18 Å
O ×2 at 0.0493 0.5000 0.3557; neighbours 3 V at 2.00–2.02 Å, 3 Li at 2.10–2.30 Å
O ×2 at 0.2302 0.5000 0.7571; neighbours 3 V at 2.01–2.02 Å, 3 Li at 2.13–2.27 Å
O ×2 at 0.1918 0.5000 0.0529; neighbours 3 V at 1.92–1.97 Å, 1 Li at 2.05 Å
O ×2 at 0.4567 0.5000 0.1575; neighbours 3 V at 1.99 Å, 2 Li at 2.09 Å
O ×2 at 0.3633 0.5000 0.4507; neighbours 3 V at 2.02 Å, 3 Li at 2.08–2.15 Å
F ×2 at 0.3274 0.0000 0.9388; neighbours 1 Li at 1.98 Å, 3 V at 2.10–2.13 Å
Volume 178.9 Å³ per formula unit, formation energy -1113 kcal/mol

* * *

### ZnIn2Se4
Space group I-4 (No. 82), 14 atoms in the conventional cell
Cell: a = 5.669 Å, c = 11.463 Å
Zn ×2 at 0.5000 0.5000 0.5000; neighbours 4 Se at 2.47 Å
In ×2 at 0.0000 0.0000 0.5000; neighbours 4 Se at 2.58 Å
In ×2 at 0.0000 0.5000 0.7500; neighbours 4 Se at 2.58 Å
Se ×8 at 0.2661 0.7839 0.8673; neighbours 1 Zn at 2.47 Å, 2 In at 2.58 Å
Volume 184.2 Å³ per formula unit, formation energy -123 kcal/mol
Same arrangement of atoms: HgGa2Se4, ZnGa2Te4, CdAl2Te4, HgIn2Te4

### ScGa2
Space group Imma (No. 74), 12 atoms in the conventional cell
Cell: a = 4.104 Å, b = 6.559 Å, c = 7.885 Å
Sc ×4 at 0.0000 0.7500 0.9422; neighbours 12 Ga at 2.93–3.42 Å, 6 Sc at 3.40–4.10 Å
Ga ×8 at 0.5000 0.4559 0.8410; neighbours 4 Ga at 2.50–2.70 Å, 6 Sc at 2.93–3.42 Å
Volume 53.1 Å³ per formula unit, formation energy -42 kcal/mol

### MgTi3O6
Space group Cm (No. 8), 20 atoms in the conventional cell
Cell: a = 14.036 Å, b = 2.921 Å, c = 5.069 Å, β = 90.40 °
Mg ×2 at 0.1974 0.5000 0.0092; neighbours 6 O at 1.97–2.20 Å
Ti ×2 at 0.3457 0.0000 0.4982; neighbours 6 O at 1.91–2.09 Å
Ti ×2 at 0.1433 0.5000 0.5025; neighbours 6 O at 1.91–2.14 Å
Ti ×2 at 0.4902 0.5000 0.0018; neighbours 6 O at 1.93–2.10 Å
O ×2 at 0.4411 0.0000 0.7680; neighbours 3 Ti at 1.91–2.00 Å
O ×2 at 0.2732 0.5000 0.6844; neighbours 1 Mg at 1.97 Å, 3 Ti at 2.02–2.04 Å
O ×2 at 0.1148 0.0000 0.7760; neighbours 3 Ti at 2.05–2.10 Å, 2 Mg at 2.20 Å
O ×2 at 0.3924 0.5000 0.2672; neighbours 3 Ti at 1.93–1.99 Å
O ×2 at 0.2192 0.0000 0.2796; neighbours 2 Mg at 2.02 Å, 3 Ti at 2.09–2.14 Å
O ×2 at 0.0601 0.5000 0.2027; neighbours 3 Ti at 1.91–2.03 Å, 1 Mg at 2.17 Å
Volume 103.9 Å³ per formula unit, formation energy -719 kcal/mol

### Na7Ni10O20
Space group P-1 (No. 2), 37 atoms in the conventional cell
Cell: a = 2.886 Å, b = 10.913 Å, c = 12.800 Å, α = 107.74 °, β = 90.76 °, γ = 91.26 °
Na ×2 at 0.9736 0.9148 0.8337; neighbours 6 O at 2.27–2.75 Å
Na ×2 at 0.4669 0.3845 0.7687; neighbours 6 O at 2.23–2.48 Å
Na ×1 at 0.0000 0.5000 0.0000; neighbours 6 O at 2.28–2.47 Å
Na ×2 at 0.5113 0.2079 0.4192; neighbours 6 O at 2.26–2.47 Å
Ni ×2 at 0.9765 0.2067 0.8953; neighbours 6 O at 1.86–1.97 Å
Ni ×2 at 0.5024 0.6940 0.9029; neighbours 6 O at 1.91–2.10 Å
Ni ×2 at 0.0179 0.3914 0.3015; neighbours 6 O at 1.87–1.92 Å
Ni ×1 at 0.0000 0.0000 0.5000; neighbours 6 O at 1.89 Å
Ni ×2 at 0.5120 0.9046 0.3020; neighbours 6 O at 1.86–2.09 Å
Ni ×1 at 0.5000 0.5000 0.5000; neighbours 6 O at 1.87–2.07 Å
O ×2 at 0.4922 0.7275 0.7498; neighbours 3 Ni at 1.91–2.10 Å, 3 Na at 2.40–2.53 Å
O ×2 at 0.9879 0.5776 0.8375; neighbours 3 Ni at 1.91–1.94 Å, 3 Na at 2.47 Å
O ×2 at 0.9832 0.1917 0.0368; neighbours 3 Ni at 1.87–1.91 Å, 1 Na at 2.30 Å
O ×2 at 0.4704 0.0824 0.8421; neighbours 3 Ni at 1.89–1.97 Å, 2 Na at 2.27–2.34 Å
O ×2 at 0.5159 0.6694 0.0573; neighbours 3 Ni at 1.93–2.07 Å, 3 Na at 2.28–2.47 Å
O ×2 at 0.0451 0.7808 0.2460; neighbours 3 Ni at 1.86–2.06 Å, 2 Na at 2.27 Å
O ×2 at 0.0341 0.3754 0.4425; neighbours 3 Ni at 1.87–2.07 Å, 2 Na at 2.26–2.29 Å
O ×2 at 0.4885 0.8866 0.4442; neighbours 3 Ni at 1.89 Å, 1 Na at 2.28 Å
O ×2 at 0.0220 0.9691 0.6375; neighbours 3 Ni at 1.88–2.09 Å, 3 Na at 2.31–2.75 Å
O ×2 at 0.5290 0.5077 0.3543; neighbours 3 Ni at 1.89 Å, 1 Na at 2.23 Å
Volume 383.8 Å³ per formula unit, formation energy -1102 kcal/mol

### TbAlGe
Space group Cmcm (No. 63), 12 atoms in the conventional cell
Cell: a = 4.018 Å, b = 10.425 Å, c = 5.754 Å
Tb ×4 at 0.0000 0.3113 0.7500; neighbours 5 Ge at 2.93–3.08 Å, 6 Al at 3.16–3.55 Å, 6 Tb at 3.73–4.02 Å
Al ×4 at 0.5000 0.5000 0.5000; neighbours 4 Ge at 2.71 Å, 2 Al at 2.88 Å, 6 Tb at 3.16–3.55 Å
Ge ×4 at 0.5000 0.1069 0.7500; neighbours 4 Al at 2.71 Å, 5 Tb at 2.93–3.08 Å
Volume 60.2 Å³ per formula unit, formation energy -51 kcal/mol

### LiCo2CuO6
Space group C2/m (No. 12), 20 atoms in the conventional cell
Cell: a = 12.147 Å, b = 2.772 Å, c = 5.866 Å, β = 99.91 °
Li ×2 at 0.5000 0.5000 0.0000; neighbours 6 O at 2.01–2.20 Å
Co ×4 at 0.1841 0.5000 0.8183; neighbours 6 O at 1.80–1.91 Å
Cu ×2 at 0.0000 0.0000 0.5000; neighbours 6 O at 1.89–2.34 Å
O ×4 at 0.1937 0.0000 0.6266; neighbours 2 Co at 1.80 Å, 1 Cu at 2.34 Å
O ×4 at 0.4739 0.0000 0.2781; neighbours 2 Cu at 1.89 Å, 1 Co at 1.91 Å, 2 Li at 2.20 Å
O ×4 at 0.3330 0.5000 0.9692; neighbours 3 Co at 1.87–1.90 Å, 1 Li at 2.01 Å
Volume 97.3 Å³ per formula unit, formation energy -240 kcal/mol